Crystal structures of Sr4U2O9 (calculated, ±7 meV/atom)

1) P-1, 237.7 Å³ per formula unit, relative energy 2 meV/atom; a = 8.601 Å, b = 10.440 Å, c = 12.148 Å, α = 72.9 °, β = 88.9 °, γ = 66.6 °
   Sr: 6 to 8 O at 2.41–3.32 Å
   U: 6 O at 2.04–2.36 Å
   O: 1 to 2 U at 2.04–2.36 Å, 2 to 4 Sr at 2.41–3.32 Å
2) P2_1/c, 237.2 Å³ per formula unit, relative energy 0 meV/atom; a = 8.533 Å, b = 6.183 Å, c = 19.843 Å, β = 115.0 °
   Sr: 6 to 8 O at 2.42–3.27 Å
   U: 6 O at 2.07–2.33 Å
   O: 1 to 2 U at 2.07–2.33 Å, 2 to 4 Sr at 2.42–3.27 Å

---

Crystal structures of LiSrU2O6 (±1.5 kcal/mol)

1) Cm, 138.0 Å³ per formula unit, energy above the lowest 0.0 kcal/mol; a = 12.869 Å, b = 4.086 Å, c = 5.895 Å, β = 117.1 °
   Sr: 7 O at 2.32–2.63 Å
   Li: 6 O at 2.05–2.29 Å
   U: 6 to 7 O at 1.98–2.52 Å
   O: 1 to 3 U at 1.98–2.52 Å, 0 to 2 Li at 2.05–2.29 Å, 0 to 2 Sr at 2.32–2.63 Å

2) Immm, 124.4 Å³ per formula unit, energy above the lowest 8.9 kcal/mol; a = 3.899 Å, b = 5.612 Å, c = 11.371 Å
   Sr: 8 O at 2.49–2.53 Å
   Li: 8 O at 2.29–2.36 Å
   U: 8 O at 2.30–2.34 Å
   O: 2 to 3 U at 2.30–2.34 Å, 1 to 2 Li at 2.29–2.36 Å, 1 to 2 Sr at 2.49–2.53 Å

---

Relaxed crystal structure (±4 kJ/mol per atom)

Sr2CoUO6
Space group P2_1/c (No. 14), 20 atoms in the conventional cell
Cell: a = 5.770 Å, b = 5.798 Å, c = 9.955 Å, β = 125.11 °
Sr ×4 at 0.2597 0.4651 0.2520
U ×2 at 0.0000 0.5000 0.5000
Co ×2 at 0.5000 0.5000 0.0000
O ×4 at 0.7489 0.2836 0.9595
O ×4 at 0.3226 0.2113 0.0373
O ×4 at 0.1739 0.4818 0.7483
Volume 136.2 Å³ per formula unit, formation energy -2898 kJ/mol

---

Crystal structures of Ba2SrUO6 (±7 meV/atom)

1) Fm-3m, 173.9 Å³ per formula unit, energy above the lowest 77 meV/atom; a = 8.861 Å
   Ba (0.250, 0.250, 0.750): 12 O at 3.14 Å
   Sr (0.000, 0.500, 0.000): 6 O at 2.37 Å
   U (0.000, 0.000, 0.000): 6 O at 2.06 Å
   O (0.000, 0.500, 0.267): 1 U at 2.06 Å, 1 Sr at 2.37 Å, 4 Ba at 3.14 Å
2) R-3, 171.2 Å³ per formula unit, energy above the lowest 8 meV/atom; a = 6.298 Å, c = 14.951 Å
   Ba (0.333, 0.667, 0.413): 9 O at 2.65–3.23 Å
   Sr (0.667, 0.333, 0.333): 6 O at 2.45 Å
   U (0.333, 0.667, 0.167): 6 O at 2.08 Å
   O (0.265, 0.897, 0.087): 1 U at 2.08 Å, 1 Sr at 2.45 Å, 3 Ba at 2.65–3.23 Å
3) P2_1/c, 171.3 Å³ per formula unit, energy above the lowest 0 meV/atom; a = 6.218 Å, b = 6.269 Å, c = 10.748 Å, β = 125.1 °
   Ba (0.258, 0.535, 0.749): 10 O at 2.65–3.63 Å
   Sr (0.000, 0.500, 0.000): 6 O at 2.45–2.47 Å
   U (0.500, 0.500, 0.500): 6 O at 2.07–2.09 Å
   O (0.184, 0.530, 0.273): 1 U at 2.08 Å, 1 Sr at 2.47 Å, 4 Ba at 2.65–3.63 Å
   O (0.723, 0.809, 0.957): 1 U at 2.07 Å, 1 Sr at 2.45 Å, 3 Ba at 2.69–3.14 Å
   O (0.636, 0.234, 0.448): 1 U at 2.09 Å, 1 Sr at 2.47 Å, 3 Ba at 2.67–3.19 Å